# Crystal structure (computed, from a machine-learned potential, ±3 kJ/mol per atom)

Sb6O5F8
Space group P2_1/c (No. 14), 76 atoms in the conventional cell
Cell: a = 7.225 Å, b = 4.943 Å, c = 35.339 Å, β = 98.17 °
Sb ×4 at 0.8208 0.2706 0.5099; neighbours 1 F at 1.93 Å, 3 O at 2.00–2.33 Å
Sb ×4 at 0.7456 0.6300 0.2689; neighbours 2 F at 1.95–2.00 Å, 1 O at 1.97 Å
Sb ×4 at 0.8634 0.2840 0.8440; neighbours 3 O at 1.96–1.98 Å
Sb ×4 at 0.7547 0.2720 0.1762; neighbours 3 F at 1.94–2.33 Å, 1 O at 1.97 Å
Sb ×4 at 0.8322 0.6925 0.4153; neighbours 3 O at 1.96–2.39 Å, 1 F at 1.98 Å
Sb ×4 at 0.6833 0.6153 0.0853; neighbours 2 F at 1.96–2.02 Å, 1 O at 1.97 Å
O ×4 at 0.0563 0.9613 0.1948; neighbours 2 Sb at 1.97 Å
O ×4 at 0.0286 0.5580 0.6130; neighbours 2 Sb at 1.96 Å
O ×4 at 0.0988 0.4935 0.8535; neighbours 2 Sb at 1.97 Å
O ×4 at 0.1344 0.6197 0.9354; neighbours 3 Sb at 1.97–2.39 Å
O ×4 at 0.0713 0.4193 0.5315; neighbours 3 Sb at 1.99–2.33 Å
F ×4 at 0.3046 0.4131 0.4741; neighbours 1 Sb at 1.93 Å
F ×4 at 0.5075 0.4539 0.0440; neighbours 1 Sb at 1.96 Å
F ×4 at 0.6566 0.3878 0.4182; neighbours 1 Sb at 1.98 Å
F ×4 at 0.5829 0.3161 0.1157; neighbours 2 Sb at 2.02–2.33 Å
F ×4 at 0.6127 0.6267 0.3147; neighbours 1 Sb at 2.00 Å
F ×4 at 0.6101 0.5885 0.1856; neighbours 1 Sb at 1.94 Å
F ×4 at 0.6251 0.2822 0.2565; neighbours 1 Sb at 1.95 Å
F ×4 at 0.0801 0.5827 0.7760; neighbours 1 Sb at 2.05 Å
Volume 312.3 Å³ per formula unit, formation energy −3637 kJ/mol